## Crystal structures (calculated, ±0.03 eV per atom)

### CuNb2O6
Space group P2_1/c (No. 14), 36 atoms in the conventional cell
Cell: a = 4.990 Å, b = 14.138 Å, c = 5.747 Å, β = 91.95 °
Nb ×4 at 0.7616 0.1591 0.2947; neighbours 6 O at 1.83–2.25 Å
Nb ×4 at 0.2673 0.1622 0.6528; neighbours 6 O at 1.80–2.24 Å
Cu ×4 at 0.2491 0.0017 0.1567; neighbours 6 O at 1.93–2.35 Å
O ×4 at 0.4364 0.0965 0.3591; neighbours 2 Nb at 1.90–2.13 Å, 1 Cu at 1.99 Å
O ×4 at 0.9254 0.0782 0.0953; neighbours 1 Nb at 1.83 Å, 2 Cu at 1.97–2.01 Å
O ×4 at 0.0977 0.2453 0.3504; neighbours 3 Nb at 1.94–2.24 Å
O ×4 at 0.5997 0.2448 0.5882; neighbours 3 Nb at 1.96–2.25 Å
O ×4 at 0.9469 0.0978 0.5730; neighbours 2 Nb at 1.88–2.02 Å, 1 Cu at 2.33 Å
O ×4 at 0.4404 0.0795 0.8421; neighbours 1 Nb at 1.80 Å, 2 Cu at 1.93–2.35 Å
Volume 101.3 Å³ per formula unit, formation energy -21.66 eV per formula unit

### CuNbP2O8
Space group P2_1/m (No. 11), 24 atoms in the conventional cell
Cell: a = 5.041 Å, b = 6.028 Å, c = 9.674 Å, β = 91.52 °
Nb ×2 at 0.5917 0.7500 0.2763; neighbours 6 O at 1.93–2.03 Å
Cu ×2 at 0.0957 0.2500 0.2157; neighbours 4 O at 1.91–2.32 Å
P ×2 at 0.5810 0.2500 0.4095; neighbours 4 O at 1.49–1.56 Å
P ×2 at 0.1731 0.7500 0.0921; neighbours 4 O at 1.47–1.57 Å
O ×2 at 0.3502 0.7500 0.4329; neighbours 1 P at 1.55 Å, 1 Nb at 1.97 Å
O ×2 at 0.2876 0.2500 0.3896; neighbours 1 P at 1.49 Å, 1 Cu at 1.92 Å
O ×4 at 0.7166 0.0421 0.3471; neighbours 1 P at 1.56 Å, 1 Nb at 1.99 Å
O ×4 at 0.3455 0.9413 0.1573; neighbours 1 P at 1.57 Å, 1 Nb at 2.03 Å, 1 Cu at 2.32 Å
O ×2 at 0.8999 0.7500 0.1622; neighbours 1 P at 1.55 Å, 1 Nb at 1.93 Å
O ×2 at 0.8544 0.2500 0.0595; neighbours 1 P at 1.47 Å, 1 Cu at 1.91 Å
Volume 146.9 Å³ per formula unit, formation energy -27.51 eV per formula unit

### Sr3CuNb2O9
Space group C2/m (No. 12), 30 atoms in the conventional cell
Cell: a = 9.943 Å, b = 5.540 Å, c = 6.946 Å, β = 93.12 °
Sr ×4 at 0.1688 0.0000 0.8277; neighbours 12 O at 2.59–3.06 Å
Sr ×2 at 0.5000 0.0000 0.5000; neighbours 12 O at 2.71–2.99 Å
Nb ×4 at 0.1584 0.0000 0.3190; neighbours 6 O at 1.88–2.07 Å
Cu ×2 at 0.5000 0.0000 0.0000; neighbours 6 O at 1.95–2.28 Å
O ×2 at 0.5000 0.5000 0.5000; neighbours 2 Nb at 2.07 Å, 4 Sr at 2.75–2.77 Å
O ×4 at 0.3045 0.0000 0.1574; neighbours 1 Nb at 1.88 Å, 1 Cu at 2.28 Å, 4 Sr at 2.59–2.99 Å
O ×8 at 0.4345 0.2470 0.8178; neighbours 1 Nb at 1.90 Å, 1 Cu at 1.95 Å, 4 Sr at 2.71–3.06 Å
O ×4 at 0.2500 0.7500 0.5000; neighbours 2 Nb at 2.05 Å, 4 Sr at 2.82–2.85 Å
Volume 191.0 Å³ per formula unit, formation energy -43.64 eV per formula unit

### SrCuNb2O7
Space group C2 (No. 5), 22 atoms in the conventional cell
Cell: a = 5.537 Å, b = 5.539 Å, c = 9.348 Å, β = 106.79 °
Sr ×2 at 0.5000 0.5085 0.0000; neighbours 12 O at 2.64–2.84 Å
Nb ×4 at 0.6091 0.0133 0.2333; neighbours 6 O at 1.89–2.09 Å
Cu ×2 at 0.5000 0.7427 0.5000; neighbours 4 O at 2.02 Å
O ×4 at 0.7200 0.9948 0.4437; neighbours 1 Nb at 1.89 Å, 2 Cu at 2.02 Å
O ×4 at 0.3608 0.7456 0.2165; neighbours 2 Nb at 1.94–2.00 Å, 2 Sr at 2.70–2.81 Å
O ×4 at 0.3503 0.2485 0.2023; neighbours 2 Nb at 1.90–2.06 Å, 2 Sr at 2.64–2.69 Å
O ×2 at 0.5000 0.9955 0.0000; neighbours 2 Nb at 2.09 Å, 4 Sr at 2.70–2.84 Å
Volume 137.2 Å³ per formula unit, formation energy -28.60 eV per formula unit

### Cu3Ti3NbO12
Space group P1 (No. 1), 19 atoms in the conventional cell
Cell: a = 6.353 Å, b = 6.392 Å, c = 6.394 Å, α = 108.67 °, β = 109.87 °, γ = 109.73 °
Ti ×1 at 0.0011 0.4788 0.0071; neighbours 6 O at 1.84–2.07 Å
Ti ×1 at 0.0065 0.0047 0.4805; neighbours 6 O at 1.83–2.07 Å
Ti ×1 at 0.5307 0.5260 0.5214; neighbours 6 O at 1.84–2.09 Å
Nb ×1 at 0.4799 0.9978 0.9997; neighbours 6 O at 1.90–2.06 Å
Cu ×1 at 0.9995 0.4979 0.4996; neighbours 4 O at 1.94 Å
Cu ×1 at 0.5014 0.0008 0.5016; neighbours 4 O at 1.94–1.96 Å
Cu ×1 at 0.4999 0.5013 0.9993; neighbours 4 O at 1.84 Å
O ×1 at 0.8568 0.6800 0.1753; neighbours 1 Cu at 1.85 Å, 2 Ti at 1.96–2.06 Å
O ×1 at 0.6916 0.1777 0.8719; neighbours 1 Ti at 1.88 Å, 1 Cu at 1.94 Å, 1 Nb at 2.03 Å
O ×1 at 0.3059 0.1791 0.4881; neighbours 2 Ti at 1.83–2.09 Å, 1 Cu at 1.95 Å
O ×1 at 0.8123 0.4985 0.6843; neighbours 2 Ti at 1.84–2.07 Å, 1 Cu at 1.94 Å
O ×1 at 0.8134 0.1283 0.3129; neighbours 1 Ti at 1.89 Å, 1 Cu at 1.94 Å, 1 Nb at 2.01 Å
O ×1 at 0.4935 0.3219 0.1756; neighbours 1 Cu at 1.85 Å, 1 Nb at 1.97 Å, 1 Ti at 2.06 Å
O ×1 at 0.5045 0.6816 0.8253; neighbours 1 Cu at 1.84 Å, 1 Ti at 1.97 Å, 1 Nb at 2.06 Å
O ×1 at 0.1834 0.4980 0.3120; neighbours 2 Ti at 1.84–2.07 Å, 1 Cu at 1.94 Å
O ×1 at 0.1812 0.8692 0.6833; neighbours 1 Nb at 1.91 Å, 1 Cu at 1.95 Å, 1 Ti at 2.01 Å
O ×1 at 0.6922 0.8193 0.5124; neighbours 2 Ti at 1.84–2.07 Å, 1 Cu at 1.94 Å
O ×1 at 0.3038 0.8186 0.1284; neighbours 1 Nb at 1.90 Å, 1 Cu at 1.96 Å, 1 Ti at 2.03 Å
O ×1 at 0.1424 0.3203 0.8215; neighbours 1 Cu at 1.85 Å, 2 Ti at 1.95–2.07 Å
Volume 200.2 Å³ per formula unit, formation energy -43.50 eV per formula unit

### Cu3Ti2Nb2O12
Space group C2/m (No. 12), 38 atoms in the conventional cell
Cell: a = 10.420 Å, b = 7.415 Å, c = 7.407 Å, β = 134.66 °
Ti ×4 at 0.7500 0.2500 0.0000; neighbours 6 O at 1.96 Å
Nb ×4 at 0.2500 0.2500 0.5000; neighbours 6 O at 1.97 Å
Cu ×2 at 0.5000 0.0000 0.5000; neighbours 4 O at 1.95 Å
Cu ×2 at 0.5000 0.0000 0.0000; neighbours 4 O at 1.95 Å
Cu ×2 at 0.5000 0.5000 0.0000; neighbours 4 O at 1.95 Å
O ×4 at 0.6858 0.5000 0.9970; neighbours 1 Cu at 1.95 Å, 2 Ti at 1.97 Å
O ×8 at 0.1889 0.6833 0.1885; neighbours 1 Cu at 1.95 Å, 1 Ti at 1.96 Å, 1 Nb at 1.98 Å
O ×8 at 0.5004 0.8112 0.6837; neighbours 1 Cu at 1.95 Å, 1 Nb at 1.97 Å, 1 Ti at 1.97 Å
O ×4 at 0.6806 0.5000 0.3693; neighbours 1 Cu at 1.95 Å, 2 Nb at 1.98 Å
Volume 203.5 Å³ per formula unit, formation energy -44.19 eV per formula unit

### Rb2CuNbS2
Space group P1 (No. 1), 24 atoms in the conventional cell
Cell: a = 5.579 Å, b = 5.879 Å, c = 23.677 Å, α = 84.91 °, β = 85.02 °, γ = 79.43 °
Rb ×1 at 0.4170 0.9977 0.6187; neighbours 4 S at 3.10–3.41 Å
Rb ×1 at 0.8676 0.4922 0.5892; neighbours 3 S at 3.15–3.36 Å
Rb ×1 at 0.4575 0.1278 0.4005; neighbours 4 S at 3.16–3.74 Å
Rb ×1 at 0.8815 0.6943 0.9201; neighbours 3 S at 3.25–3.99 Å
Rb ×1 at 0.9771 0.5971 0.3893; neighbours 4 S at 3.06–3.52 Å
Rb ×1 at 0.3640 0.1755 0.8773; neighbours 4 S at 3.20–3.42 Å
Rb ×1 at 0.8084 0.6472 0.1183; neighbours 4 S at 3.15–3.48 Å
Rb ×1 at 0.2360 0.1034 0.0885; neighbours 4 S at 3.29–4.15 Å
Nb ×1 at 0.2407 0.2738 0.2354; neighbours 1 Nb at 2.35 Å, 3 S at 2.46–2.56 Å
Nb ×1 at 0.5876 0.4198 0.2551; neighbours 1 Nb at 2.35 Å, 4 S at 2.46–2.71 Å
Nb ×1 at 0.5609 0.4365 0.7415; neighbours 1 Nb at 2.40 Å, 4 S at 2.44–2.73 Å
Nb ×1 at 0.7240 0.7649 0.7646; neighbours 1 Nb at 2.40 Å, 3 S at 2.45–2.53 Å
Cu ×1 at 0.6560 0.9264 0.2664; neighbours 3 S at 2.27–2.49 Å
Cu ×1 at 0.1861 0.8096 0.2667; neighbours 3 S at 2.24–2.39 Å
Cu ×1 at 0.1805 0.9268 0.7495; neighbours 2 S at 2.18–2.27 Å
Cu ×1 at 0.0733 0.3757 0.7276; neighbours 3 S at 2.24–2.52 Å
S ×1 at 0.6440 0.1315 0.1788; neighbours 1 Cu at 2.30 Å, 2 Nb at 2.55 Å, 4 Rb at 3.25–3.76 Å
S ×1 at 0.2924 0.6470 0.1842; neighbours 1 Cu at 2.24 Å, 2 Nb at 2.46–2.57 Å, 4 Rb at 3.15–4.15 Å
S ×1 at 0.3449 0.6977 0.8188; neighbours 1 Cu at 2.18 Å, 2 Nb at 2.45–2.57 Å, 4 Rb at 3.24–3.99 Å
S ×1 at 0.4935 0.6822 0.3326; neighbours 2 Cu at 2.27–2.39 Å, 1 Nb at 2.46 Å, 4 Rb at 3.06–3.54 Å
S ×1 at 0.8719 0.3743 0.8154; neighbours 1 Cu at 2.28 Å, 2 Nb at 2.53 Å, 3 Rb at 3.20–3.42 Å
S ×1 at 0.9447 0.1285 0.3090; neighbours 2 Cu at 2.35–2.49 Å, 2 Nb at 2.50–2.71 Å, 4 Rb at 3.33–3.74 Å
S ×1 at 0.8652 0.0709 0.6949; neighbours 2 Cu at 2.27–2.52 Å, 2 Nb at 2.52–2.73 Å, 3 Rb at 3.32–3.41 Å
S ×1 at 0.3253 0.4993 0.6574; neighbours 1 Cu at 2.24 Å, 1 Nb at 2.44 Å, 4 Rb at 3.10–3.30 Å
Volume 189.6 Å³ per formula unit, formation energy -3.29 eV per formula unit

### Rb2CuNbSe4
Space group Fddd (No. 70), 64 atoms in the conventional cell, origin choice 2
Cell: a = 5.746 Å, b = 13.760 Å, c = 24.269 Å
Rb ×16 at 0.3750 0.3750 0.6957; neighbours 8 Se at 3.51–3.71 Å
Nb ×8 at 0.1250 0.6250 0.6250; neighbours 4 Se at 2.41 Å
Cu ×8 at 0.6250 0.6250 0.6250; neighbours 4 Se at 2.45 Å
Se ×32 at 0.6185 0.7739 0.4317; neighbours 1 Nb at 2.41 Å, 1 Cu at 2.45 Å, 4 Rb at 3.51–3.71 Å
Volume 239.8 Å³ per formula unit, formation energy -8.67 eV per formula unit